# Crystal structure (calculated, ±3 kJ/mol per atom)

Li2NbOF5
Space group P3_1 (No. 144), 27 atoms in the conventional cell
Cell: a = 4.911 Å, c = 13.626 Å
Li ×3 at 0.6828 0.3446 0.1710; neighbours 5 F at 1.92–2.08 Å, 1 O at 2.07 Å
Li ×3 at 0.0047 0.0105 0.5038; neighbours 5 F at 1.91–2.07 Å, 1 O at 2.11 Å
Nb ×3 at 0.3121 0.6431 0.0067; neighbours 1 O at 1.72 Å, 5 F at 1.95–2.12 Å
O ×3 at 0.3287 0.9714 0.7474; neighbours 1 Nb at 1.72 Å, 2 Li at 2.07–2.11 Å
F ×3 at 0.3311 0.3489 0.2480; neighbours 1 Nb at 1.96 Å, 2 Li at 1.98–2.03 Å
F ×3 at 0.3414 0.3522 0.9141; neighbours 1 Nb at 1.96 Å, 2 Li at 1.96–2.03 Å
F ×3 at 0.3275 0.3399 0.5807; neighbours 2 Li at 1.91 Å, 1 Nb at 2.12 Å
F ×3 at 0.3244 0.9921 0.4148; neighbours 1 Nb at 1.96 Å, 2 Li at 2.02–2.06 Å
F ×3 at 0.3461 0.0005 0.0801; neighbours 1 Nb at 1.95 Å, 2 Li at 2.07–2.08 Å
Volume 94.9 Å³ per formula unit, formation energy -2771 kJ/mol